Mixtures of solids and their lowest-energy products at 0 K (calculated)

MnF2 + CrF3: no products of lower energy found
GaI3 + Tm -> Ga + TmI3   −83 ± 2 kcal/mol
8 AgBr + 3 Nb -> 8 Ag + Nb3Br8   −96 ± 9 kcal/mol

---

Li2S + SrS: no products of lower energy found
12 GeI2 + 6 PtI2 -> 9 GeI4 + Pt3Ge + Pt3Ge2   -481 ± 30 kJ/mol

---

YN + PmN: no products of lower energy found
PdCl2 + GdCl3: no products of lower energy found
CeN + P3N5: no products of lower energy found

---

3 AsCl5 + 5 Tm ⟶ 3 As + 5 TmCl3   −41.34 ± 0.5 eV
LaCl3 + HfCl4: no products of lower energy found
Lu2O3 + Tl: no products of lower energy found

---

HfI4 + ErI3: no products of lower energy found
Hf3N4 + Eu = EuN + 3 HfN   −1.20 ± 0.7 eV
GeI2 + 2 Rb = Ge + 2 RbI   −5.99 ± 0.1 eV
CeI3 + ZnI2: no products of lower energy found
IrBr3 + La = Ir + LaBr3   −7.69 ± 0.1 eV
Tl2O + Sc2O3: no products of lower energy found
BeBr2 + CoBr2: no products of lower energy found
Sb2Se3 + 5 FeSe = 3 FeSe2 + 2 FeSbSe   −1.54 ± 0.5 eV

---

Al2S3 + Ce2S3: no products of lower energy found
Zr3N4 + HoN: no products of lower energy found
Sb2S3 + PdS: no products of lower energy found
K2Te + Mg: no products of lower energy found